Relaxed crystal structures (calculated, ±0.03 eV/atom)

### Ca2Cu2PrGaO7
Space group Ima2 (No. 46), 52 atoms in the conventional cell
Cell: a = 21.865 Å, b = 5.526 Å, c = 5.380 Å
Ca ×8 at 0.6536 0.4635 0.9694; neighbours 8 O at 2.29–3.12 Å
Pr ×4 at 0.0000 0.5000 0.9914; neighbours 8 O at 2.41–2.53 Å
Ga ×4 at 0.7500 0.9291 0.9496; neighbours 4 O at 1.81–1.91 Å
Cu ×8 at 0.5800 0.5030 0.4900; neighbours 5 O at 1.92–2.20 Å
O ×4 at 0.7500 0.8824 0.5985; neighbours 2 Ga at 1.90 Å, 2 Ca at 2.38 Å
O ×8 at 0.6785 0.4326 0.5394; neighbours 1 Ga at 1.81 Å, 1 Cu at 2.20 Å, 3 Ca at 2.29–3.12 Å
O ×8 at 0.5680 0.2552 0.2373; neighbours 2 Cu at 1.95–1.97 Å, 2 Pr at 2.41–2.46 Å, 2 Ca at 2.55–2.63 Å
O ×8 at 0.5729 0.7447 0.7461; neighbours 2 Cu at 1.92 Å, 2 Pr at 2.47–2.53 Å, 2 Ca at 2.64–2.82 Å
Volume 162.5 Å³ per formula unit, formation energy −2.422 eV/atom

### CaCu3Ga2Ru2O12
Space group C2/m (No. 12), 40 atoms in the conventional cell
Cell: a = 10.404 Å, b = 7.284 Å, c = 7.361 Å, β = 134.77 °
Ca ×2 at 0.5000 0.5000 0.0000; neighbours 12 O at 2.58–2.61 Å
Ga ×4 at 0.7500 0.7500 0.5000; neighbours 6 O at 1.94–2.00 Å
Cu ×2 at 0.0000 0.5000 0.0000; neighbours 4 O at 1.90 Å
Cu ×2 at 0.5000 0.0000 0.5000; neighbours 4 O at 1.92 Å
Cu ×2 at 0.5000 0.5000 0.5000; neighbours 4 O at 1.93 Å
Ru ×4 at 0.2500 0.7500 0.0000; neighbours 6 O at 1.94 Å
O ×4 at 0.8244 0.0000 0.5191; neighbours 1 Cu at 1.93 Å, 2 Ga at 1.94 Å, 1 Ca at 2.60 Å
O ×4 at 0.8254 0.0000 0.1309; neighbours 1 Cu at 1.93 Å, 2 Ru at 1.95 Å, 1 Ca at 2.59 Å
O ×8 at 0.4964 0.8074 0.1708; neighbours 1 Cu at 1.90 Å, 1 Ru at 1.95 Å, 1 Ga at 2.00 Å, 1 Ca at 2.58 Å
O ×8 at 0.3074 0.8236 0.3033; neighbours 1 Cu at 1.92 Å, 1 Ru at 1.94 Å, 1 Ga at 1.99 Å, 1 Ca at 2.61 Å
Volume 198.0 Å³ per formula unit, formation energy −1.480 eV/atom

### Sr4CaCu4YGa2O14
Space group P1 (No. 1), 26 atoms in the conventional cell
Cell: a = 6.648 Å, b = 6.906 Å, c = 8.559 Å, α = 83.91 °, β = 79.63 °, γ = 76.00 °
Sr ×1 at 0.4764 0.0755 0.8079; neighbours 7 O at 2.44–2.84 Å
Sr ×1 at 0.2575 0.7984 0.1793; neighbours 8 O at 2.46–3.35 Å
Sr ×1 at 0.8974 0.9636 0.4944; neighbours 7 O at 2.36–3.01 Å
Sr ×1 at 0.4919 0.2178 0.2114; neighbours 7 O at 2.40–2.78 Å
Ca ×1 at 0.9372 0.0823 0.9488; neighbours 8 O at 2.19–3.02 Å
Y ×1 at 0.0061 0.4134 0.5071; neighbours 7 O at 2.18–3.07 Å
Ga ×1 at 0.5372 0.5273 0.4872; neighbours 4 O at 1.83–1.91 Å
Ga ×1 at 0.1352 0.6818 0.7593; neighbours 4 O at 1.81–1.91 Å
Cu ×1 at 0.4760 0.5301 0.8993; neighbours 2 O at 1.76–1.84 Å, 1 Cu at 2.44 Å
Cu ×1 at 0.0836 0.4128 0.0676; neighbours 3 O at 1.82–1.92 Å
Cu ×1 at 0.7701 0.6671 0.9344; neighbours 3 O at 1.83–1.96 Å, 1 Cu at 2.44 Å
Cu ×1 at 0.7244 0.7514 0.2452; neighbours 4 O at 1.90–2.13 Å
O ×1 at 0.6005 0.8639 0.0560; neighbours 2 Cu at 1.83–1.95 Å, 3 Sr at 2.46–2.78 Å, 1 Ca at 2.95 Å
O ×1 at 0.8658 0.9634 0.2193; neighbours 1 Cu at 1.90 Å, 1 Ca at 2.38 Å, 3 Sr at 2.40–2.68 Å
O ×1 at 0.2876 0.7719 0.8791; neighbours 1 Ga at 1.81 Å, 1 Cu at 1.84 Å, 2 Sr at 2.56–2.66 Å, 1 Ca at 2.78 Å
O ×1 at 0.7279 0.6855 0.4934; neighbours 1 Ga at 1.87 Å, 1 Cu at 2.13 Å, 1 Y at 2.31 Å, 1 Sr at 2.45 Å
O ×1 at 0.5579 0.5465 0.2702; neighbours 1 Ga at 1.83 Å, 1 Cu at 1.97 Å, 2 Sr at 2.49–2.53 Å
O ×1 at 0.2410 0.6037 0.5560; neighbours 2 Ga at 1.84–1.91 Å, 1 Y at 2.38 Å, 2 Sr at 3.01–3.35 Å
O ×1 at 0.1110 0.4907 0.2572; neighbours 1 Cu at 1.82 Å, 1 Y at 2.18 Å, 2 Sr at 2.52–2.76 Å
O ×1 at 0.0118 0.4679 0.8570; neighbours 1 Ga at 1.91 Å, 2 Cu at 1.91 Å, 1 Ca at 2.83 Å, 1 Y at 3.07 Å
O ×1 at 0.6915 0.2849 0.5545; neighbours 1 Ga at 1.83 Å, 2 Sr at 2.36–2.84 Å, 1 Y at 2.42 Å
O ×1 at 0.8758 0.8617 0.7777; neighbours 1 Ga at 1.86 Å, 1 Cu at 1.96 Å, 1 Ca at 2.37 Å, 2 Sr at 2.44–2.69 Å
O ×1 at 0.1751 0.1202 0.6162; neighbours 1 O at 1.52 Å, 1 Y at 2.26 Å, 2 Sr at 2.75 Å, 1 Ca at 3.02 Å
O ×1 at 0.6340 0.2926 0.9389; neighbours 1 Cu at 1.76 Å, 1 Ca at 2.19 Å, 2 Sr at 2.40–2.48 Å
O ×1 at 0.2107 0.1123 0.4363; neighbours 1 O at 1.52 Å, 1 Y at 2.27 Å, 3 Sr at 2.49–3.17 Å
O ×1 at 0.2164 0.1474 0.0464; neighbours 1 Cu at 1.84 Å, 1 Ca at 2.32 Å, 3 Sr at 2.44–2.66 Å
Volume 374.3 Å³ per formula unit, formation energy −2.119 eV/atom

### Sr6CaCu6Y2Ga3O21
Space group Ima2 (No. 46), 156 atoms in the conventional cell
Cell: a = 22.824 Å, b = 5.428 Å, c = 16.008 Å
Sr ×8 at 0.8492 0.9853 0.3345; neighbours 9 O at 2.44–3.06 Å
Sr ×8 at 0.8492 0.9855 0.6673; neighbours 9 O at 2.44–3.06 Å
Sr ×8 at 0.3507 0.4872 0.5009; neighbours 9 O at 2.46–3.07 Å
Ca ×4 at 0.0000 0.0000 0.0002; neighbours 8 O at 2.41–2.48 Å
Y ×4 at 0.0000 0.0000 0.3351; neighbours 8 O at 2.36–2.41 Å
Y ×4 at 0.0000 0.0000 0.6652; neighbours 8 O at 2.35–2.40 Å
Ga ×4 at 0.2500 0.5714 0.6821; neighbours 4 O at 1.83–1.89 Å
Ga ×4 at 0.7500 0.0712 0.5150; neighbours 4 O at 1.83–1.89 Å
Ga ×4 at 0.2500 0.5708 0.3489; neighbours 4 O at 1.83–1.89 Å
Cu ×8 at 0.9268 0.9999 0.5001; neighbours 5 O at 1.90–2.36 Å
Cu ×8 at 0.9272 0.0007 0.8338; neighbours 5 O at 1.91–2.36 Å
Cu ×8 at 0.9271 0.0008 0.1663; neighbours 5 O at 1.91–2.36 Å
O ×8 at 0.9331 0.2430 0.4147; neighbours 2 Cu at 1.91 Å, 1 Y at 2.39 Å, 1 Ca at 2.48 Å, 2 Sr at 2.70–2.75 Å
O ×8 at 0.9364 0.2494 0.7499; neighbours 2 Cu at 1.92 Å, 2 Y at 2.40 Å, 2 Sr at 2.79–2.80 Å
O ×8 at 0.9331 0.2562 0.0850; neighbours 2 Cu at 1.90 Å, 1 Y at 2.39 Å, 1 Ca at 2.47 Å, 2 Sr at 2.71–2.74 Å
O ×8 at 0.9363 0.7562 0.5854; neighbours 2 Cu at 1.91 Å, 1 Y at 2.35 Å, 1 Ca at 2.43 Å, 2 Sr at 2.69–2.72 Å
O ×8 at 0.9364 0.7467 0.9156; neighbours 2 Cu at 1.91 Å, 1 Y at 2.36 Å, 1 Ca at 2.41 Å, 2 Sr at 2.69–2.72 Å
O ×8 at 0.9384 0.7514 0.2505; neighbours 2 Cu at 1.93 Å, 2 Y at 2.37 Å, 2 Sr at 2.75 Å
O ×8 at 0.8243 0.5394 0.3264; neighbours 1 Ga at 1.83 Å, 1 Cu at 2.36 Å, 4 Sr at 2.49–3.06 Å
O ×8 at 0.8243 0.5394 0.6609; neighbours 1 Ga at 1.83 Å, 1 Cu at 2.36 Å, 4 Sr at 2.49–3.06 Å
O ×8 at 0.3239 0.0418 0.4933; neighbours 1 Ga at 1.83 Å, 1 Cu at 2.36 Å, 4 Sr at 2.50–3.07 Å
O ×4 at 0.7500 0.3865 0.4660; neighbours 2 Ga at 1.88 Å, 2 Sr at 2.46 Å
O ×4 at 0.2500 0.8850 0.2993; neighbours 2 Ga at 1.88 Å, 2 Sr at 2.44 Å
O ×4 at 0.2500 0.8849 0.6322; neighbours 2 Ga at 1.88 Å, 2 Sr at 2.44 Å
Volume 495.9 Å³ per formula unit, formation energy −2.384 eV/atom